Crystal structures (computed, ±1.2 kcal/mol per atom)

### Dy2PdPt
Space group Pmc2_1 (No. 26), 8 atoms in the conventional cell
Cell: a = 4.477 Å, b = 5.527 Å, c = 6.948 Å
Dy ×2 at 0.0000 0.6031 0.6830
Dy ×2 at 0.5000 0.8883 0.3178
Pd ×2 at 0.0000 0.0918 0.5411
Pt ×2 at 0.5000 0.3992 0.4580
Volume 86.0 Å³ per formula unit, formation energy -100 kcal/mol

---

### DyPd2Si2
Space group I4/mmm (No. 139), 10 atoms in the conventional cell
Cell: a = 4.099 Å, c = 9.902 Å
Dy ×2 at 0.5000 0.5000 0.5000
Si ×4 at 0.5000 0.5000 0.1168
Pd ×4 at 0.5000 0.0000 0.2500
Volume 83.2 Å³ per formula unit, formation energy -113 kcal/mol
Same arrangement of atoms: SmZn2Ga2, LaZn2Al2, ZrNi2P2

---

### Dy2Pd2Si
Space group Pnnm (No. 58), 20 atoms in the conventional cell
Cell: a = 7.347 Å, b = 13.823 Å, c = 4.141 Å
Dy ×4 at 0.0284 0.8738 0.5000
Dy ×4 at 0.9516 0.6308 0.5000
Si ×4 at 0.6561 0.9724 0.5000
Pd ×4 at 0.6655 0.7776 0.5000
Pd ×4 at 0.6812 0.4851 0.5000
Volume 105.1 Å³ per formula unit, formation energy -91 kcal/mol

---

### Dy3Pd20Si6
Space group Fm-3m (No. 225), 116 atoms in the conventional cell
Cell: a = 12.118 Å
Dy ×8 at 0.2500 0.2500 0.2500
Dy ×4 at 0.5000 0.0000 0.5000
Si ×24 at 0.2674 0.0000 0.0000
Pd ×32 at 0.3836 0.3836 0.3836
Pd ×48 at 0.0000 0.1730 0.1730
Volume 444.9 Å³ per formula unit, formation energy -574 kcal/mol
Same arrangement of atoms: Lu3Pd20P6, Mn3Ni20B6, Tm3Pd20P6, Pr3Pd20Si6

---

### DyPd2Si
Space group Pnma (No. 62), 16 atoms in the conventional cell
Cell: a = 7.331 Å, b = 6.872 Å, c = 5.439 Å
Dy ×4 at 0.9685 0.2500 0.8596
Si ×4 at 0.6219 0.2500 0.1428
Pd ×8 at 0.8237 0.0517 0.4047
Volume 68.5 Å³ per formula unit, formation energy -94 kcal/mol

---

### DyPd2Sn
Space group Fm-3m (No. 225), 16 atoms in the conventional cell
Cell: a = 6.680 Å
Dy ×4 at 0.5000 0.0000 0.5000
Sn ×4 at 0.0000 0.0000 0.5000
Pd ×8 at 0.2500 0.2500 0.7500
Volume 74.5 Å³ per formula unit, formation energy -91 kcal/mol
Same arrangement of atoms: MgTmPt2, MgPaRh2, DyRh2Tl, YPaTc2